Relaxed crystal structures (computed, machine-learned potential, ±0.05 eV per atom)

### ZnC2O6
Space group P1 (No. 1), 18 atoms in the conventional cell
Cell: a = 5.217 Å, b = 5.727 Å, c = 9.307 Å, α = 84.67 °, β = 78.32 °, γ = 66.37 °
Zn ×1; neighbours 5 O at 1.96–2.16 Å
Zn ×1; neighbours 5 O at 1.96–2.15 Å
C ×1; neighbours 2 O at 1.24–1.27 Å, 1 C at 1.55 Å
C ×1; neighbours 2 O at 1.25 Å, 1 C at 1.55 Å
C ×1; neighbours 2 O at 1.24–1.27 Å, 1 C at 1.55 Å
C ×1; neighbours 2 O at 1.25 Å, 1 C at 1.55 Å
O ×1; neighbours 1 C at 1.24 Å, 1 Zn at 2.04 Å
O ×1; neighbours 1 C at 1.25 Å, 1 Zn at 2.01 Å
O ×1; neighbours 1 C at 1.27 Å, 2 Zn at 2.06–2.15 Å
O ×1; neighbours 1 C at 1.25 Å, 1 Zn at 1.96 Å
O ×1; neighbours 1 C at 1.27 Å, 2 Zn at 2.07–2.16 Å
O ×1; neighbours 1 C at 1.25 Å, 1 Zn at 1.96 Å
O ×1; neighbours 1 C at 1.24 Å, 1 Zn at 2.04 Å
O ×1; neighbours 1 C at 1.25 Å, 1 Zn at 2.00 Å
O ×1; neighbours 1 O at 1.21 Å
O ×1; neighbours 1 O at 1.21 Å
O ×1; neighbours 1 O at 1.21 Å
O ×1; neighbours 1 O at 1.21 Å
Volume 124.7 Å³ per formula unit, formation energy -9.87 eV per formula unit

### Cs2AgInF6
Space group Fm-3m (No. 225), 40 atoms in the conventional cell
Cell: a = 8.994 Å
Cs ×8; neighbours 12 F at 3.19 Å
In ×4; neighbours 6 F at 2.06 Å
Ag ×4; neighbours 6 F at 2.43 Å
F ×24; neighbours 1 In at 2.06 Å, 1 Ag at 2.43 Å, 4 Cs at 3.19 Å
Volume 181.9 Å³ per formula unit, formation energy -26.23 eV per formula unit

### Ce2NiGe3
Space group P6/mmm (No. 191), 12 atoms in the conventional cell
Cell: a = 8.259 Å, c = 4.194 Å
Ce ×1; neighbours 12 Ge at 3.24 Å, 8 Ce at 4.13–4.19 Å
Ce ×3; neighbours 8 Ge at 3.14 Å, 4 Ni at 3.18 Å, 8 Ce at 4.13–4.19 Å
Ni ×2; neighbours 3 Ge at 2.30 Å, 6 Ce at 3.18 Å
Ge ×6; neighbours 1 Ni at 2.30 Å, 2 Ge at 2.47 Å, 6 Ce at 3.14–3.24 Å
Volume 123.9 Å³ per formula unit, formation energy -5.40 eV per formula unit

---

Relaxed crystal structure (±0.03 eV per atom)

PNBrF
Space group Cmc2_1 (No. 36), 48 atoms in the conventional cell
Cell: a = 12.335 Å, b = 9.919 Å, c = 7.786 Å
P ×4 at 0.5000 0.1619 0.7466; neighbours 1 F at 1.54 Å, 2 N at 1.58 Å, 1 Br at 2.15 Å
P ×8 at 0.6115 0.2997 0.9951; neighbours 1 F at 1.54 Å, 2 N at 1.58 Å, 1 Br at 2.14 Å
Br ×4 at 0.5000 0.2446 0.4915; neighbours 1 P at 2.15 Å
Br ×8 at 0.2114 0.0306 0.4316; neighbours 1 P at 2.14 Å
N ×8 at 0.6094 0.8050 0.3424; neighbours 2 P at 1.58 Å
N ×4 at 0.5000 0.3470 0.0743; neighbours 2 P at 1.58 Å
F ×8 at 0.3214 0.2363 0.1405; neighbours 1 P at 1.54 Å
F ×4 at 0.5000 0.9898 0.2057; neighbours 1 P at 1.54 Å
Volume 79.4 Å³ per formula unit, formation energy -4.37 eV per formula unit